## Reactions of solids, 0 K (calculated)

3 LiF + AlI3 -> 3 LiI + AlF3   -169 ± 7 kJ/mol
4 NdCl3 + 3 ZrF4 -> 4 NdF3 + 3 ZrCl4   145 ± 20 kJ/mol

---

3 CdF2 + Lu2Se3 ⟶ 3 CdSe + 2 LuF3   -664 ± 40 kJ/mol
K2O + Ag2Se ⟶ K2Se + Ag2O   -14 ± 17 kJ/mol
2 K2Se + HfBr4 ⟶ 4 KBr + HfSe2   -542 ± 30 kJ/mol
2 CsI + MgCl2 ⟶ 2 CsCl + MgI2   85 ± 5 kJ/mol
GaF3 + NdBr3 ⟶ GaBr3 + NdF3   -96 ± 6 kJ/mol
BeBr2 + BaSe ⟶ BeSe + BaBr2   -134 ± 14 kJ/mol
2 Rb2Se + HfCl4 ⟶ 4 RbCl + HfSe2   -462 ± 30 kJ/mol
3 Ag2O + Ga2Se3 ⟶ 3 Ag2Se + Ga2O3   -761 ± 40 kJ/mol

---

2 Cs2Te + ZrCl4 -> 4 CsCl + ZrTe2   -90 ± 8 kcal/mol
3 MgO + 2 LaF3 -> 3 MgF2 + La2O3   21 ± 5 kcal/mol
6 LiF + Ca3N2 -> 2 Li3N + 3 CaF2   22 ± 13 kcal/mol

---

3 Rb2O + Lu2Te3 = 3 Rb2Te + Lu2O3   -288 ± 10 kcal/mol
2 K3N + 3 CaF2 = 6 KF + Ca3N2   -117 ± 13 kcal/mol
4 CsCl + HfI4 = 4 CsI + HfCl4   -30 ± 2 kcal/mol
2 Na2S + ZrBr4 = 4 NaBr + ZrS2   -116 ± 6 kcal/mol

---

3 BeTe + Mg3N2 = Be3N2 + 3 MgTe   -4.80 ± 0.4 eV
3 LiBr + GdN = Li3N + GdBr3   4.07 ± 0.3 eV
Rb2Se + Ag2Te = Rb2Te + Ag2Se   0.14 ± 0.18 eV
3 ZnF2 + 2 LuCl3 = 3 ZnCl2 + 2 LuF3   -4.17 ± 0.12 eV
3 AgI + YBr3 = 3 AgBr + YI3   1.12 ± 0.07 eV
3 Rb2Se + 2 AlF3 = 6 RbF + Al2Se3   2.71 ± 0.5 eV

---

3 ZnF2 + Nd2Te3 → 3 ZnTe + 2 NdF3   -601 ± 40 kJ/mol
3 CdCl2 + 2 NdN → Cd3N2 + 2 NdCl3   -54 ± 40 kJ/mol
3 CsBr + AlI3 → 3 CsI + AlBr3   -39 ± 7 kJ/mol
ZnS + CdI2 → ZnI2 + CdS   36 ± 11 kJ/mol
SrCl2 + ZnO → SrO + ZnCl2   177 ± 8 kJ/mol